Crystal structures (calculated, ±0.05 eV/atom)

### Mg9Si5
Space group P1 (No. 1), 28 atoms in the conventional cell
Cell: a = 6.197 Å, b = 7.467 Å, c = 13.391 Å, α = 79.93 °, β = 79.88 °, γ = 68.93 °
Mg ×1 at 0.9058 0.9710 0.3144; neighbours 5 Si at 2.64–2.90 Å, 7 Mg at 2.97–3.48 Å
Mg ×1 at 0.6171 0.8778 0.5300; neighbours 4 Si at 2.66–3.10 Å, 6 Mg at 3.13–3.48 Å
Mg ×1 at 0.4695 0.7736 0.3278; neighbours 4 Si at 2.79–3.08 Å, 7 Mg at 2.97–3.48 Å
Mg ×1 at 0.0471 0.1414 0.4812; neighbours 4 Si at 2.72–2.95 Å, 6 Mg at 2.98–3.48 Å
Mg ×1 at 0.0146 0.5273 0.3660; neighbours 4 Si at 2.74–2.87 Å, 5 Mg at 2.98–3.30 Å
Mg ×1 at 0.4865 0.4411 0.5243; neighbours 4 Si at 2.69–2.80 Å, 4 Mg at 3.05–3.40 Å
Mg ×1 at 0.4812 0.8757 0.7828; neighbours 4 Si at 2.61–2.72 Å, 6 Mg at 2.93–3.34 Å
Mg ×1 at 0.2806 0.5323 0.8741; neighbours 4 Si at 2.77–2.91 Å, 6 Mg at 3.06–3.45 Å
Mg ×1 at 0.4655 0.1025 0.9546; neighbours 4 Si at 2.62–2.95 Å, 7 Mg at 2.94–3.18 Å
Mg ×1 at 0.9941 0.0397 0.9663; neighbours 4 Si at 2.66–2.81 Å, 5 Mg at 3.09–3.50 Å
Mg ×1 at 0.8081 0.4939 0.8468; neighbours 4 Si at 2.58–2.76 Å, 7 Mg at 2.93–3.37 Å
Mg ×1 at 0.6943 0.6956 0.0397; neighbours 4 Si at 2.71–2.85 Å, 5 Mg at 2.97–3.29 Å
Mg ×1 at 0.9834 0.4928 0.6153; neighbours 4 Si at 2.57–3.12 Å, 7 Mg at 3.05–3.36 Å
Mg ×1 at 0.9989 0.3122 0.1532; neighbours 4 Si at 2.79–3.10 Å, 6 Mg at 3.11–3.50 Å
Mg ×1 at 0.6882 0.1966 0.7277; neighbours 4 Si at 2.65–2.99 Å, 7 Mg at 3.03–3.45 Å
Mg ×1 at 0.5684 0.0694 0.1645; neighbours 4 Si at 2.69–2.78 Å, 7 Mg at 2.94–3.37 Å
Mg ×1 at 0.1255 0.8380 0.6658; neighbours 4 Si at 2.69–2.94 Å, 6 Mg at 3.03–3.35 Å
Mg ×1 at 0.3948 0.4974 0.1907; neighbours 5 Si at 2.60–2.89 Å, 6 Mg at 2.99–3.47 Å
Si ×1 at 0.2050 0.2313 0.8056; neighbours 1 Si at 2.42 Å, 7 Mg at 2.58–3.12 Å
Si ×1 at 0.3087 0.1593 0.6307; neighbours 1 Si at 2.42 Å, 7 Mg at 2.58–2.99 Å
Si ×1 at 0.0978 0.7653 0.4777; neighbours 8 Mg at 2.64–2.80 Å
Si ×1 at 0.9536 0.7324 0.1735; neighbours 1 Si at 2.56 Å, 6 Mg at 2.69–3.10 Å
Si ×1 at 0.8692 0.8394 0.8547; neighbours 8 Mg at 2.65–2.86 Å
Si ×1 at 0.4230 0.1889 0.3518; neighbours 1 Si at 2.46 Å, 7 Mg at 2.70–3.10 Å
Si ×1 at 0.6144 0.3586 0.0214; neighbours 8 Mg at 2.60–3.10 Å
Si ×1 at 0.2482 0.9108 0.1345; neighbours 1 Si at 2.56 Å, 8 Mg at 2.76–2.99 Å
Si ×1 at 0.7047 0.3571 0.3372; neighbours 1 Si at 2.46 Å, 7 Mg at 2.69–2.95 Å
Si ×1 at 0.5517 0.5784 0.6881; neighbours 8 Mg at 2.57–2.89 Å
Volume 282.5 Å³ per formula unit, formation energy -0.021 eV/atom

### Mg2Si3
Space group C2/m (No. 12), 20 atoms in the conventional cell
Cell: a = 11.712 Å, b = 3.526 Å, c = 9.438 Å, β = 114.15 °
Mg ×4 at 0.3140 0.5000 0.9114; neighbours 8 Si at 2.69–2.98 Å, 3 Mg at 3.03–3.20 Å
Mg ×4 at 0.8559 0.0000 0.6151; neighbours 6 Si at 2.75–2.85 Å, 3 Mg at 3.03–3.09 Å
Si ×4 at 0.1073 0.5000 0.5991; neighbours 3 Si at 2.43 Å, 4 Mg at 2.84–2.95 Å
Si ×4 at 0.1114 0.0000 0.7785; neighbours 4 Si at 2.43–2.61 Å, 4 Mg at 2.69–2.81 Å
Si ×4 at 0.9889 0.5000 0.8657; neighbours 3 Si at 2.44–2.61 Å, 6 Mg at 2.85–2.98 Å
Volume 88.9 Å³ per formula unit, formation energy 0.120 eV/atom

### Mg5Si9
Space group P1 (No. 1), 28 atoms in the conventional cell
Cell: a = 7.517 Å, b = 7.606 Å, c = 10.689 Å, α = 108.07 °, β = 95.39 °, γ = 110.44 °
Mg ×1 at 0.0476 0.4301 0.4352; neighbours 5 Si at 2.68–2.96 Å, 5 Mg at 3.07–3.35 Å
Mg ×1 at 0.8984 0.0771 0.5716; neighbours 5 Si at 2.69–2.95 Å, 4 Mg at 3.12–3.35 Å
Mg ×1 at 0.4189 0.8222 0.4453; neighbours 7 Si at 2.81–3.11 Å, 3 Mg at 3.26–3.34 Å
Mg ×1 at 0.5368 0.2860 0.6461; neighbours 4 Si at 2.70–2.82 Å, 5 Mg at 3.04–3.32 Å
Mg ×1 at 0.3523 0.2636 0.3445; neighbours 5 Si at 2.66–3.09 Å, 4 Mg at 3.08–3.32 Å
Mg ×1 at 0.7534 0.6064 0.5372; neighbours 6 Si at 2.64–2.89 Å, 5 Mg at 3.05–3.24 Å
Mg ×1 at 0.8764 0.2920 0.8671; neighbours 6 Si at 2.53–3.08 Å, 4 Mg at 2.89–3.29 Å
Mg ×1 at 0.7176 0.3959 0.2239; neighbours 5 Si at 2.70–3.04 Å, 5 Mg at 3.07–3.52 Å
Mg ×1 at 0.4719 0.1456 0.8811; neighbours 7 Si at 2.58–3.08 Å, 4 Mg at 2.89–3.52 Å
Mg ×1 at 0.6891 0.9688 0.0123; neighbours 8 Si at 2.63–3.06 Å, 3 Mg at 2.95–3.29 Å
Si ×1 at 0.8812 0.8162 0.8268; neighbours 4 Si at 2.37–2.43 Å, 2 Mg at 2.76–2.89 Å
Si ×1 at 0.4265 0.5510 0.9706; neighbours 4 Si at 2.36–2.39 Å, 2 Mg at 2.96–3.08 Å
Si ×1 at 0.2256 0.9745 0.6507; neighbours 3 Si at 2.36–2.41 Å, 4 Mg at 2.58–2.95 Å
Si ×1 at 0.6728 0.9104 0.2412; neighbours 3 Si at 2.36–2.44 Å, 2 Mg at 2.63–3.11 Å
Si ×1 at 0.6395 0.8918 0.7181; neighbours 2 Si at 2.39–2.42 Å, 6 Mg at 2.77–3.01 Å
Si ×1 at 0.0027 0.9344 0.2724; neighbours 3 Si at 2.34–2.43 Å, 1 Mg at 2.76 Å
Si ×1 at 0.2457 0.7435 0.9457; neighbours 4 Si at 2.35–2.44 Å, 1 Mg at 3.06 Å
Si ×1 at 0.3737 0.0815 0.0938; neighbours 2 Si at 2.35–2.42 Å, 4 Mg at 2.59–2.91 Å
Si ×1 at 0.1807 0.2552 0.8033; neighbours 3 Si at 2.38–2.44 Å, 3 Mg at 2.53–2.75 Å
Si ×1 at 0.0313 0.7831 0.4294; neighbours 2 Si at 2.34–2.36 Å, 5 Mg at 2.64–3.04 Å
Si ×1 at 0.0807 0.4153 0.1634; neighbours 3 Si at 2.46–2.54 Å, 3 Mg at 2.83–3.08 Å
Si ×1 at 0.1096 0.1352 0.9868; neighbours 4 Si at 2.39–2.46 Å, 3 Mg at 2.85–3.04 Å
Si ×1 at 0.1057 0.6890 0.7197; neighbours 3 Si at 2.39–2.43 Å, 2 Mg at 2.89–2.96 Å
Si ×1 at 0.4492 0.5651 0.1980; neighbours 3 Si at 2.39–2.54 Å, 3 Mg at 2.78–3.09 Å
Si ×1 at 0.0111 0.6611 0.0834; neighbours 4 Si at 2.42–2.47 Å, 1 Mg at 2.79 Å
Si ×1 at 0.7243 0.5640 0.9122; neighbours 3 Si at 2.36–2.42 Å, 4 Mg at 2.64–3.04 Å
Si ×1 at 0.6807 0.1879 0.4228; neighbours 1 Si at 2.36 Å, 7 Mg at 2.69–3.00 Å
Si ×1 at 0.3966 0.5536 0.5976; neighbours 1 Si at 2.42 Å, 5 Mg at 2.68–2.95 Å
Volume 265.1 Å³ per formula unit, formation energy 0.153 eV/atom